Crystal structure (computed, from a machine-learned potential, ±0.03 eV per atom)

Ag2MnGeSe4
Space group Pmn2_1 (No. 31), 16 atoms in the conventional cell
Cell: a = 8.030 Å, b = 7.303 Å, c = 6.829 Å
Mn ×2 at 0.5000 0.3529 0.4929
Ag ×4 at 0.7599 0.8194 0.5214
Ge ×2 at 0.5000 0.6725 0.0021
Se ×2 at 0.5000 0.3768 0.8679
Se ×4 at 0.7395 0.8353 0.9001
Se ×2 at 0.5000 0.6704 0.3467
Volume 200.3 Å³ per formula unit, formation energy -3.48 eV per formula unit